## Crystal structure (calculated, ±5 kJ/mol per atom)

### H6AsNO4
Space group Cc (No. 9), 48 atoms in the conventional cell
Cell: a = 7.584 Å, b = 10.952 Å, c = 6.578 Å, β = 124.31 °
As ×4 at 0.6255 0.6193 0.5031; neighbours 4 O at 1.65–1.72 Å
H ×4 at 0.4882 0.0673 0.3678; neighbours 1 N at 1.03 Å
H ×4 at 0.6858 0.8407 0.9230; neighbours 1 N at 1.02 Å
H ×4 at 0.6037 0.1640 0.6106; neighbours 1 N at 1.02 Å
H ×4 at 0.7377 0.9583 0.1134; neighbours 1 N at 1.03 Å
H ×4 at 0.7789 0.1922 0.0653; neighbours 1 O at 1.01 Å
H ×4 at 0.6935 0.6006 0.8841; neighbours 1 O at 1.01 Å
N ×4 at 0.6284 0.1087 0.5040; neighbours 4 H at 1.02 Å
O ×4 at 0.8773 0.0923 0.2683; neighbours 1 As at 1.65 Å
O ×4 at 0.7083 0.2533 0.9255; neighbours 1 H at 1.01 Å, 1 As at 1.72 Å
O ×4 at 0.6306 0.6674 0.7554; neighbours 1 H at 1.01 Å, 1 As at 1.72 Å
O ×4 at 0.2920 0.9961 0.0791; neighbours 1 As at 1.65 Å
Volume 112.8 Å³ per formula unit, formation energy -1152 kJ/mol

## Crystal structure (±1.2 kcal/mol per atom)

H9AsN2O4
Space group P2_1/c (No. 14), 64 atoms in the conventional cell
Cell: a = 10.932 Å, b = 6.830 Å, c = 8.099 Å, β = 108.69 °
As ×4 at 0.7497 0.3929 0.8221
H ×4 at 0.9994 0.6269 0.2071
H ×4 at 0.9167 0.4821 0.3077
H ×4 at 0.8739 0.7200 0.2596
H ×4 at 0.0142 0.6687 0.4139
H ×4 at 0.6217 0.0161 0.8018
H ×4 at 0.6724 0.8864 0.9898
H ×4 at 0.5289 0.8323 0.8379
H ×4 at 0.6683 0.7805 0.8004
H ×4 at 0.6779 0.3806 0.0639
N ×4 at 0.9499 0.6208 0.2965
N ×4 at 0.6227 0.8795 0.8572
O ×4 at 0.7099 0.4816 0.9989
O ×4 at 0.7594 0.5980 0.7150
O ×4 at 0.8887 0.2691 0.8907
O ×4 at 0.6295 0.2484 0.7038
Volume 143.2 Å³ per formula unit, formation energy -315 kcal/mol